Crystal structures (calculated, ±3 kJ/mol per atom)

### Mo3Se2S2
Space group P1 (No. 1), 14 atoms in the conventional cell
Cell: a = 6.463 Å, b = 6.514 Å, c = 6.520 Å, α = 91.81 °, β = 92.03 °, γ = 93.18 °
Mo ×1 at 0.5426 0.4097 0.2233; neighbours 2 S at 2.41–2.44 Å, 3 Se at 2.53–2.57 Å, 4 Mo at 2.61–2.88 Å
Mo ×1 at 0.2240 0.5463 0.4103; neighbours 3 S at 2.39–2.47 Å, 2 Se at 2.55 Å, 4 Mo at 2.61–2.82 Å
Mo ×1 at 0.3956 0.2056 0.5529; neighbours 3 S at 2.41–2.44 Å, 2 Se at 2.51 Å, 3 Mo at 2.71–2.87 Å
Mo ×1 at 0.4532 0.5895 0.7826; neighbours 3 S at 2.42–2.48 Å, 2 Se at 2.58–2.61 Å, 4 Mo at 2.67–2.87 Å
Mo ×1 at 0.7805 0.4568 0.5900; neighbours 2 S at 2.39–2.49 Å, 3 Se at 2.54–2.62 Å, 3 Mo at 2.67–2.79 Å
Mo ×1 at 0.5944 0.7968 0.4491; neighbours 3 S at 2.40–2.43 Å, 2 Se at 2.53 Å, 4 Mo at 2.75–2.88 Å
Se ×1 at 0.6190 0.2474 0.8767; neighbours 4 Mo at 2.51–2.61 Å
Se ×1 at 0.8757 0.6340 0.2488; neighbours 4 Mo at 2.53–2.62 Å
Se ×1 at 0.1947 0.1993 0.2133; neighbours 3 Mo at 2.52–2.57 Å
Se ×1 at 0.8026 0.8008 0.7848; neighbours 3 Mo at 2.53–2.58 Å
S ×1 at 0.7218 0.1430 0.3916; neighbours 4 Mo at 2.39–2.44 Å
S ×1 at 0.3926 0.7319 0.1306; neighbours 4 Mo at 2.43–2.48 Å
S ×1 at 0.1302 0.3814 0.7301; neighbours 4 Mo at 2.42–2.49 Å
S ×1 at 0.2730 0.8575 0.6160; neighbours 4 Mo at 2.39–2.42 Å
Volume 136.9 Å³ per formula unit, formation energy -445 kJ/mol

### MoSeS
Space group P3m1 (No. 156), 6 atoms in the conventional cell
Cell: a = 3.208 Å, c = 20.334 Å
Mo ×1 at 0.3333 0.6667 0.1461; neighbours 6 S at 2.41 Å
Mo ×1 at 0.6667 0.3333 0.4558; neighbours 6 Se at 2.51 Å
Se ×1 at 0.3333 0.6667 0.5387; neighbours 3 Mo at 2.51 Å
Se ×1 at 0.3333 0.6667 0.3727; neighbours 3 Mo at 2.51 Å
S ×1 at 0.6667 0.3333 0.0702; neighbours 3 Mo at 2.41 Å
S ×1 at 0.6667 0.3333 0.2221; neighbours 3 Mo at 2.41 Å
Volume 90.6 Å³ per formula unit, formation energy -234 kJ/mol

### Mo3Se2S4
Space group P3m1 (No. 156), 9 atoms in the conventional cell
Cell: a = 3.188 Å, c = 27.281 Å
Mo ×1 at 0.0000 0.0000 0.1208; neighbours 6 S at 2.41 Å
Mo ×1 at 0.0000 0.0000 0.5757; neighbours 6 Se at 2.50 Å
Mo ×1 at 0.3333 0.6667 0.3444; neighbours 6 S at 2.41 Å
Se ×1 at 0.3333 0.6667 0.5136; neighbours 3 Mo at 2.50 Å
Se ×1 at 0.3333 0.6667 0.6378; neighbours 3 Mo at 2.50 Å
S ×1 at 0.0000 0.0000 0.4013; neighbours 3 Mo at 2.41 Å
S ×1 at 0.3333 0.6667 0.0640; neighbours 3 Mo at 2.41 Å
S ×1 at 0.3333 0.6667 0.1777; neighbours 3 Mo at 2.41 Å
S ×1 at 0.0000 0.0000 0.2876; neighbours 3 Mo at 2.41 Å
Volume 240.1 Å³ per formula unit, formation energy -744 kJ/mol

### Mo2SeS3
Space group P3m1 (No. 156), 6 atoms in the conventional cell
Cell: a = 3.178 Å, c = 12.416 Å
Mo ×1 at 0.3333 0.6667 0.7474; neighbours 6 S at 2.40 Å
Mo ×1 at 0.0000 0.0000 0.2571; neighbours 3 S at 2.40 Å, 3 Se at 2.51 Å
Se ×1 at 0.3333 0.6667 0.1195; neighbours 3 Mo at 2.51 Å
S ×1 at 0.0000 0.0000 0.8725; neighbours 3 Mo at 2.40 Å
S ×1 at 0.0000 0.0000 0.6222; neighbours 3 Mo at 2.40 Å
S ×1 at 0.3333 0.6667 0.3813; neighbours 3 Mo at 2.40 Å
Volume 108.6 Å³ per formula unit, formation energy -523 kJ/mol

### Mo2SeS3
Space group P3m1 (No. 156), 12 atoms in the conventional cell
Cell: a = 3.178 Å, c = 33.282 Å
Mo ×1 at 0.3333 0.6667 0.0987; neighbours 6 S at 2.40 Å
Mo ×1 at 0.3333 0.6667 0.4659; neighbours 6 S at 2.40 Å
Mo ×1 at 0.6667 0.3333 0.2825; neighbours 6 S at 2.40 Å
Mo ×1 at 0.6667 0.3333 0.6559; neighbours 6 Se at 2.50 Å
Se ×1 at 0.3333 0.6667 0.7069; neighbours 3 Mo at 2.50 Å
Se ×1 at 0.3333 0.6667 0.6048; neighbours 3 Mo at 2.50 Å
S ×1 at 0.3333 0.6667 0.3292; neighbours 3 Mo at 2.40 Å
S ×1 at 0.6667 0.3333 0.0520; neighbours 3 Mo at 2.40 Å
S ×1 at 0.6667 0.3333 0.4192; neighbours 3 Mo at 2.40 Å
S ×1 at 0.6667 0.3333 0.1454; neighbours 3 Mo at 2.40 Å
S ×1 at 0.6667 0.3333 0.5126; neighbours 3 Mo at 2.40 Å
S ×1 at 0.3333 0.6667 0.2358; neighbours 3 Mo at 2.40 Å
Volume 145.5 Å³ per formula unit, formation energy -510 kJ/mol

### Mo2SeS3
Space group P3m1 (No. 156), 12 atoms in the conventional cell
Cell: a = 3.178 Å, c = 33.641 Å
Mo ×1 at 0.0000 0.0000 0.0985; neighbours 6 S at 2.40 Å
Mo ×1 at 0.0000 0.0000 0.4681; neighbours 6 Se at 2.50 Å
Mo ×1 at 0.3333 0.6667 0.2802; neighbours 6 S at 2.40 Å
Mo ×1 at 0.3333 0.6667 0.6562; neighbours 6 S at 2.40 Å
Se ×1 at 0.3333 0.6667 0.4175; neighbours 3 Mo at 2.50 Å
Se ×1 at 0.3333 0.6667 0.5186; neighbours 3 Mo at 2.50 Å
S ×1 at 0.0000 0.0000 0.3264; neighbours 3 Mo at 2.40 Å
S ×1 at 0.0000 0.0000 0.7023; neighbours 3 Mo at 2.40 Å
S ×1 at 0.3333 0.6667 0.0523; neighbours 3 Mo at 2.40 Å
S ×1 at 0.3333 0.6667 0.1447; neighbours 3 Mo at 2.40 Å
S ×1 at 0.0000 0.0000 0.2341; neighbours 3 Mo at 2.40 Å
S ×1 at 0.0000 0.0000 0.6099; neighbours 3 Mo at 2.40 Å
Volume 147.1 Å³ per formula unit, formation energy -511 kJ/mol

### Mo2Se3S
Space group P3m1 (No. 156), 12 atoms in the conventional cell
Cell: a = 3.242 Å, c = 34.025 Å
Mo ×1 at 0.6667 0.3333 0.0978; neighbours 6 Se at 2.51 Å
Mo ×1 at 0.6667 0.3333 0.4663; neighbours 6 Se at 2.51 Å
Mo ×1 at 0.0000 0.0000 0.2822; neighbours 6 S at 2.42 Å
Mo ×1 at 0.0000 0.0000 0.6566; neighbours 6 Se at 2.51 Å
Se ×1 at 0.6667 0.3333 0.7058; neighbours 3 Mo at 2.51 Å
Se ×1 at 0.0000 0.0000 0.0485; neighbours 3 Mo at 2.51 Å
Se ×1 at 0.0000 0.0000 0.4170; neighbours 3 Mo at 2.51 Å
Se ×1 at 0.0000 0.0000 0.1471; neighbours 3 Mo at 2.51 Å
Se ×1 at 0.0000 0.0000 0.5156; neighbours 3 Mo at 2.51 Å
Se ×1 at 0.6667 0.3333 0.6073; neighbours 3 Mo at 2.51 Å
S ×1 at 0.6667 0.3333 0.3273; neighbours 3 Mo at 2.42 Å
S ×1 at 0.6667 0.3333 0.2372; neighbours 3 Mo at 2.42 Å
Volume 154.9 Å³ per formula unit, formation energy -453 kJ/mol

### Mo2TeSeS2
Space group P3m1 (No. 156), 12 atoms in the conventional cell
Cell: a = 3.264 Å, c = 35.541 Å
Te ×1 at 0.6667 0.3333 0.4158; neighbours 3 Mo at 2.68 Å, 6 Te at 3.26 Å
Te ×1 at 0.6667 0.3333 0.5229; neighbours 3 Mo at 2.68 Å, 6 Te at 3.26 Å
Mo ×1 at 0.3333 0.6667 0.1010; neighbours 6 S at 2.43 Å
Mo ×1 at 0.3333 0.6667 0.4694; neighbours 6 Te at 2.68 Å, 6 Mo at 3.26 Å
Mo ×1 at 0.6667 0.3333 0.2768; neighbours 6 Se at 2.52 Å
Mo ×1 at 0.6667 0.3333 0.6558; neighbours 6 S at 2.42 Å
Se ×1 at 0.3333 0.6667 0.3238; neighbours 3 Mo at 2.52 Å
Se ×1 at 0.3333 0.6667 0.2298; neighbours 3 Mo at 2.52 Å
S ×1 at 0.3333 0.6667 0.6987; neighbours 3 Mo at 2.42 Å
S ×1 at 0.6667 0.3333 0.0580; neighbours 3 Mo at 2.43 Å
S ×1 at 0.6667 0.3333 0.1440; neighbours 3 Mo at 2.43 Å
S ×1 at 0.3333 0.6667 0.6128; neighbours 3 Mo at 2.43 Å
Volume 164.0 Å³ per formula unit, formation energy -394 kJ/mol

---

Crystal structures (±0.03 eV/atom)

### Mo3Te2Se2S2
Space group P3m1 (No. 156), 9 atoms in the conventional cell
Cell: a = 3.304 Å, c = 28.745 Å
Te ×1 at 0.0000 0.0000 0.5114
Te ×1 at 0.0000 0.0000 0.6424
Mo ×1 at 0.6667 0.3333 0.1240
Mo ×1 at 0.6667 0.3333 0.5770
Mo ×1 at 0.0000 0.0000 0.3401
Se ×1 at 0.6667 0.3333 0.3977
Se ×1 at 0.6667 0.3333 0.2825
S ×1 at 0.0000 0.0000 0.0712
S ×1 at 0.0000 0.0000 0.1767
Volume 271.8 Å³ per formula unit, formation energy -0.603 eV/atom

### Mo2TeSe2S
Space group P3m1 (No. 156), 12 atoms in the conventional cell
Cell: a = 3.297 Å, c = 34.931 Å
Te ×1 at 0.3333 0.6667 0.7123
Te ×1 at 0.3333 0.6667 0.6043
Mo ×1 at 0.3333 0.6667 0.1016
Mo ×1 at 0.3333 0.6667 0.4634
Mo ×1 at 0.6667 0.3333 0.2795
Mo ×1 at 0.6667 0.3333 0.6584
Se ×1 at 0.3333 0.6667 0.3270
Se ×1 at 0.6667 0.3333 0.4159
Se ×1 at 0.6667 0.3333 0.5109
Se ×1 at 0.3333 0.6667 0.2321
S ×1 at 0.6667 0.3333 0.0582
S ×1 at 0.6667 0.3333 0.1451
Volume 164.4 Å³ per formula unit, formation energy -0.643 eV/atom

### Mo2Te2SeS
Space group P3m1 (No. 156), 12 atoms in the conventional cell
Cell: a = 3.357 Å, c = 35.530 Å
Te ×1 at 0.3333 0.6667 0.3380
Te ×1 at 0.3333 0.6667 0.7051
Te ×1 at 0.3333 0.6667 0.2331
Te ×1 at 0.3333 0.6667 0.6003
Mo ×1 at 0.3333 0.6667 0.0955
Mo ×1 at 0.3333 0.6667 0.4691
Mo ×1 at 0.6667 0.3333 0.2856
Mo ×1 at 0.6667 0.3333 0.6528
Se ×1 at 0.6667 0.3333 0.0494
Se ×1 at 0.6667 0.3333 0.1416
S ×1 at 0.6667 0.3333 0.4269
S ×1 at 0.6667 0.3333 0.5113
Volume 173.4 Å³ per formula unit, formation energy -0.521 eV/atom

### Mo2Te2SeS
Space group P3m1 (No. 156), 12 atoms in the conventional cell
Cell: a = 3.353 Å, c = 36.804 Å
Te ×1 at 0.3333 0.6667 0.3278
Te ×1 at 0.6667 0.3333 0.4206
Te ×1 at 0.6667 0.3333 0.5220
Te ×1 at 0.3333 0.6667 0.2264
Mo ×1 at 0.3333 0.6667 0.0996
Mo ×1 at 0.3333 0.6667 0.4713
Mo ×1 at 0.6667 0.3333 0.2771
Mo ×1 at 0.6667 0.3333 0.6549
Se ×1 at 0.3333 0.6667 0.6994
Se ×1 at 0.3333 0.6667 0.6103
S ×1 at 0.6667 0.3333 0.0589
S ×1 at 0.6667 0.3333 0.1405
Volume 179.2 Å³ per formula unit, formation energy -0.522 eV/atom

### Mo2Te2SeS
Space group P3m1 (No. 156), 12 atoms in the conventional cell
Cell: a = 3.354 Å, c = 35.569 Å
Te ×1 at 0.0000 0.0000 0.7136
Te ×1 at 0.3333 0.6667 0.4079
Te ×1 at 0.3333 0.6667 0.5128
Te ×1 at 0.0000 0.0000 0.6089
Mo ×1 at 0.0000 0.0000 0.1040
Mo ×1 at 0.0000 0.0000 0.4604
Mo ×1 at 0.3333 0.6667 0.2772
Mo ×1 at 0.3333 0.6667 0.6613
Se ×1 at 0.3333 0.6667 0.0580
Se ×1 at 0.3333 0.6667 0.1501
S ×1 at 0.0000 0.0000 0.3194
S ×1 at 0.0000 0.0000 0.2350
Volume 173.3 Å³ per formula unit, formation energy -0.520 eV/atom

### Mo2TeSe2S
Space group P3m1 (No. 156), 12 atoms in the conventional cell
Cell: a = 3.297 Å, c = 34.529 Å
Te ×1 at 0.6667 0.3333 0.7132
Te ×1 at 0.6667 0.3333 0.6039
Mo ×1 at 0.6667 0.3333 0.1016
Mo ×1 at 0.6667 0.3333 0.4612
Mo ×1 at 0.0000 0.0000 0.2815
Mo ×1 at 0.0000 0.0000 0.6587
Se ×1 at 0.0000 0.0000 0.0537
Se ×1 at 0.0000 0.0000 0.4132
Se ×1 at 0.0000 0.0000 0.1497
Se ×1 at 0.0000 0.0000 0.5092
S ×1 at 0.6667 0.3333 0.3254
S ×1 at 0.6667 0.3333 0.2375
Volume 162.6 Å³ per formula unit, formation energy -0.642 eV/atom